Relaxed crystal structures (computed, ±0.05 eV per atom)

### SmNi4B
Space group P6/mmm (No. 191), 12 atoms in the conventional cell
Cell: a = 5.002 Å, c = 6.946 Å
Sm ×1 at 0.0000 0.0000 0.0000; neighbours 18 Ni at 2.89–3.22 Å, 2 Sm at 3.47 Å
Sm ×1 at 0.0000 0.0000 0.5000; neighbours 12 Ni at 2.89 Å, 6 B at 2.89 Å, 2 Sm at 3.47 Å
Ni ×2 at 0.6667 0.3333 0.0000; neighbours 9 Ni at 2.49–2.89 Å, 3 Sm at 2.89 Å
Ni ×6 at 0.5000 0.5000 0.7076; neighbours 2 B at 2.04 Å, 7 Ni at 2.49–2.88 Å, 4 Sm at 2.89–3.22 Å
B ×2 at 0.6667 0.3333 0.5000; neighbours 6 Ni at 2.04 Å, 3 Sm at 2.89 Å
Volume 75.2 Å³ per formula unit, formation energy -2.66 eV per formula unit

---

### KHo2Cl7
Space group P2_1/c (No. 14), 40 atoms in the conventional cell
Cell: a = 6.844 Å, b = 12.531 Å, c = 12.515 Å, β = 90.68 °
K ×4 at 0.2958 0.7891 0.5375; neighbours 10 Cl at 3.15–3.81 Å
Ho ×4 at 0.2829 0.4626 0.7383; neighbours 7 Cl at 2.66–2.75 Å
Ho ×4 at 0.2143 0.1608 0.7466; neighbours 7 Cl at 2.66–2.71 Å
Cl ×4 at 0.4248 0.0225 0.6290; neighbours 2 Ho at 2.69 Å, 2 K at 3.26–3.70 Å
Cl ×4 at 0.2434 0.3146 0.8985; neighbours 2 Ho at 2.71–2.75 Å, 2 K at 3.26–3.80 Å
Cl ×4 at 0.0122 0.3262 0.6667; neighbours 2 Ho at 2.67 Å, 1 K at 3.60 Å
Cl ×4 at 0.4675 0.0717 0.8843; neighbours 2 Ho at 2.67 Å, 1 K at 3.31 Å
Cl ×4 at 0.9413 0.0641 0.6225; neighbours 2 Ho at 2.66–2.70 Å, 1 K at 3.15 Å
Cl ×4 at 0.4997 0.2930 0.6776; neighbours 2 Ho at 2.71 Å, 2 K at 3.22–3.81 Å
Cl ×4 at 0.9490 0.0909 0.8829; neighbours 2 Ho at 2.66–2.71 Å, 1 K at 3.16 Å
Volume 268.3 Å³ per formula unit, formation energy -25.91 eV per formula unit

---

### VPO5
Space group P2_1/c (No. 14), 56 atoms in the conventional cell
Cell: a = 4.888 Å, b = 8.491 Å, c = 17.793 Å, β = 91.75 °
V ×4 at 0.5013 0.8757 0.8723; neighbours 5 O at 1.56–1.90 Å
V ×4 at 0.9230 0.4076 0.8659; neighbours 5 O at 1.57–1.88 Å
P ×4 at 0.0066 0.7383 0.9680; neighbours 4 O at 1.52 Å
P ×4 at 0.9691 0.0707 0.7939; neighbours 4 O at 1.52 Å
O ×4 at 0.0249 0.2768 0.9473; neighbours 1 P at 1.53 Å, 1 V at 1.88 Å
O ×4 at 0.7977 0.8613 0.9397; neighbours 1 P at 1.53 Å, 1 V at 1.86 Å
O ×4 at 0.2943 0.7959 0.9523; neighbours 1 P at 1.52 Å, 1 V at 1.90 Å
O ×4 at 0.9500 0.5795 0.9310; neighbours 1 P at 1.52 Å, 1 V at 1.87 Å
O ×4 at 0.6050 0.3902 0.8562; neighbours 1 V at 1.57 Å
O ×4 at 0.6864 0.0416 0.8257; neighbours 1 P at 1.53 Å, 1 V at 1.88 Å
O ×4 at 0.1784 0.9633 0.8327; neighbours 1 P at 1.52 Å, 1 V at 1.86 Å
O ×4 at 0.5424 0.7304 0.8201; neighbours 1 V at 1.56 Å
O ×4 at 0.0465 0.2436 0.8052; neighbours 1 P at 1.53 Å, 1 V at 1.87 Å
O ×4 at 0.0409 0.5419 0.7909; neighbours 1 P at 1.53 Å, 1 V at 1.86 Å
Volume 92.3 Å³ per formula unit, formation energy -16.78 eV per formula unit

---

### Li2Sr4Si4N8O
Space group P4/mnc (No. 128), 38 atoms in the conventional cell
Cell: a = 9.283 Å, c = 5.551 Å
Sr ×8 at 0.9436 0.7346 0.5000; neighbours 1 O at 2.52 Å, 7 N at 2.60–3.00 Å
Li ×4 at 0.0000 0.0000 0.1829; neighbours 1 O at 1.76 Å, 4 N at 2.23 Å
Si ×8 at 0.6190 0.7319 0.5000; neighbours 4 N at 1.72–1.75 Å
N ×8 at 0.4358 0.7042 0.5000; neighbours 2 Si at 1.72–1.75 Å, 2 Li at 2.23 Å, 3 Sr at 2.73–2.83 Å
N ×8 at 0.6728 0.8272 0.2500; neighbours 2 Si at 1.72 Å, 4 Sr at 2.60–3.00 Å
O ×2 at 0.0000 0.0000 0.5000; neighbours 2 Li at 1.76 Å, 4 Sr at 2.52 Å
Volume 239.2 Å³ per formula unit, formation energy -28.19 eV per formula unit

---

### SrMgMnO3
Space group Imm2 (No. 44), 12 atoms in the conventional cell
Cell: a = 3.331 Å, b = 4.226 Å, c = 10.734 Å
Sr ×2 at 0.5000 0.0000 0.3358; neighbours 8 O at 2.62–2.75 Å
Mg ×2 at 0.0000 0.5000 0.5225; neighbours 5 O at 1.98–2.11 Å
Mn ×2 at 0.0000 0.5000 0.1473; neighbours 5 O at 2.05–2.12 Å
O ×2 at 0.0000 0.0000 0.1317; neighbours 2 Mg at 2.04 Å, 2 Mn at 2.12 Å, 2 Sr at 2.75 Å
O ×2 at 0.0000 0.0000 0.5246; neighbours 2 Mg at 2.11 Å, 2 Mn at 2.12 Å, 2 Sr at 2.62 Å
O ×2 at 0.0000 0.5000 0.3381; neighbours 1 Mg at 1.98 Å, 1 Mn at 2.05 Å, 4 Sr at 2.69 Å
Volume 75.6 Å³ per formula unit, formation energy -16.18 eV per formula unit

---

### MgCo3MnO8
Space group R-3m (No. 166), 39 atoms in the conventional cell
Cell: a = 5.684 Å, c = 13.422 Å
Mg ×3 at 0.6667 0.3333 0.3333; neighbours 6 O at 2.07 Å
Mn ×3 at 0.0000 0.0000 0.5000; neighbours 6 O at 1.91 Å
Co ×9 at 0.8333 0.1667 0.6667; neighbours 6 O at 1.88–1.90 Å
O ×18 at 0.3046 0.1523 0.4120; neighbours 2 Co at 1.90 Å, 1 Mn at 1.91 Å, 1 Mg at 2.07 Å
O ×6 at 0.0000 0.0000 0.7344; neighbours 3 Co at 1.88 Å
Volume 125.2 Å³ per formula unit, formation energy -20.72 eV per formula unit

---

### Na3CaInSiS2O12
Space group Cc (No. 9), 240 atoms in the conventional cell
Cell: a = 15.654 Å, b = 9.079 Å, c = 22.368 Å, β = 90.38 °
Na ×4 at 0.0014 0.3657 0.7361; neighbours 7 O at 2.26–2.94 Å
Na ×4 at 0.1623 0.8276 0.7737; neighbours 8 O at 2.29–3.01 Å
Na ×4 at 0.3295 0.3470 0.4180; neighbours 7 O at 2.30–2.94 Å
Na ×4 at 0.0261 0.3307 0.4160; neighbours 7 O at 2.30–3.00 Å
Na ×4 at 0.1494 0.8445 0.0656; neighbours 7 O at 2.37–2.72 Å
Na ×4 at 0.9983 0.3191 0.1084; neighbours 5 O at 2.25–2.51 Å
Na ×4 at 0.9900 0.0312 0.5066; neighbours 6 O at 2.31–2.86 Å
Na ×4 at 0.8341 0.4665 0.1651; neighbours 5 O at 2.32–2.54 Å
Na ×4 at 0.1718 0.4874 0.8316; neighbours 6 O at 2.34–2.61 Å
Ca ×4 at 0.9893 0.0159 0.6526; neighbours 6 O at 2.17–2.47 Å
Ca ×4 at 0.8315 0.4896 0.3162; neighbours 6 O at 2.19–2.38 Å
Ca ×4 at 0.1686 0.4871 0.9783; neighbours 6 O at 2.15–2.41 Å
In ×4 at 0.0093 0.0192 0.3537; neighbours 6 O at 2.02–2.40 Å
In ×4 at 0.8295 0.5061 0.0151; neighbours 6 O at 1.98–2.57 Å
In ×4 at 0.1671 0.5112 0.6824; neighbours 6 O at 2.04–2.34 Å
Si ×4 at 0.0042 0.6908 0.7504; neighbours 4 O at 1.59–1.68 Å
Si ×4 at 0.6785 0.6428 0.4172; neighbours 4 O at 1.59–1.65 Å
Si ×4 at 0.0119 0.6318 0.0765; neighbours 4 O at 1.60–1.67 Å
S ×4 at 0.1481 0.1509 0.7370; neighbours 4 O at 1.46–1.48 Å
S ×4 at 0.3455 0.6309 0.7631; neighbours 4 O at 1.46–1.49 Å
S ×4 at 0.8392 0.2035 0.4242; neighbours 4 O at 1.45–1.48 Å
S ×4 at 0.9831 0.6640 0.4007; neighbours 4 O at 1.46–1.49 Å
S ×4 at 0.1744 0.1892 0.0926; neighbours 4 O at 1.45–1.48 Å
S ×4 at 0.3168 0.6387 0.0783; neighbours 4 O at 1.46–1.48 Å
O ×4 at 0.0053 0.8035 0.6959; neighbours 1 Si at 1.59 Å, 1 Ca at 2.17 Å, 2 Na at 2.25–3.01 Å
O ×4 at 0.1178 0.1300 0.6758; neighbours 1 S at 1.46 Å, 1 Ca at 2.32 Å, 1 Na at 2.53 Å
O ×4 at 0.9107 0.1523 0.7175; neighbours 1 S at 1.46 Å, 1 Ca at 2.28 Å, 1 Na at 2.44 Å
O ×4 at 0.0128 0.2189 0.3143; neighbours 1 Si at 1.65 Å, 1 In at 2.02 Å, 2 Na at 2.50–2.55 Å
O ×4 at 0.3855 0.4292 0.3185; neighbours 1 S at 1.49 Å, 1 In at 2.24 Å, 1 Na at 2.51 Å
O ×4 at 0.0833 0.9063 0.2792; neighbours 1 S at 1.48 Å, 1 In at 2.28 Å, 2 Na at 2.72–2.94 Å
O ×4 at 0.8695 0.3153 0.3830; neighbours 1 S at 1.45 Å, 1 Ca at 2.25 Å, 1 Na at 2.56 Å
O ×4 at 0.9533 0.6359 0.3399; neighbours 1 S at 1.46 Å, 1 Ca at 2.38 Å, 1 Na at 2.45 Å
O ×4 at 0.7139 0.5596 0.3600; neighbours 1 Si at 1.59 Å, 1 Ca at 2.19 Å, 1 Na at 2.33 Å
O ×4 at 0.8363 0.7316 0.9850; neighbours 1 S at 1.48 Å, 1 In at 2.16 Å
O ×4 at 0.7293 0.4043 0.9794; neighbours 1 Si at 1.65 Å, 1 In at 1.98 Å, 1 Na at 2.37 Å
O ×4 at 0.9176 0.3851 0.9437; neighbours 1 S at 1.48 Å, 1 In at 2.39 Å, 1 Na at 2.58 Å
O ×4 at 0.1766 0.3005 0.0462; neighbours 1 S at 1.45 Å, 1 Ca at 2.28 Å
O ×4 at 0.2880 0.5951 0.0186; neighbours 1 S at 1.46 Å, 1 Ca at 2.29 Å, 1 Na at 2.40 Å
O ×4 at 0.0665 0.6132 0.0168; neighbours 1 Si at 1.60 Å, 1 Ca at 2.15 Å, 2 Na at 2.39–2.70 Å
O ×4 at 0.1805 0.7397 0.6522; neighbours 1 S at 1.48 Å, 1 In at 2.19 Å, 1 Na at 2.85 Å
O ×4 at 0.0629 0.4426 0.6348; neighbours 1 Si at 1.67 Å, 1 In at 2.04 Å, 2 Na at 2.46–2.56 Å
O ×4 at 0.2741 0.4501 0.6245; neighbours 1 S at 1.48 Å, 1 In at 2.20 Å
O ×4 at 0.0946 0.8958 0.5867; neighbours 1 S at 1.47 Å, 1 Ca at 2.47 Å, 3 Na at 2.51–2.71 Å
O ×4 at 0.9942 0.1961 0.5856; neighbours 1 Si at 1.60 Å, 1 Ca at 2.22 Å, 2 Na at 2.32–2.50 Å
O ×4 at 0.9098 0.8839 0.5814; neighbours 1 S at 1.47 Å, 1 Ca at 2.34 Å, 2 Na at 2.38–2.49 Å
O ×4 at 0.4017 0.5806 0.4258; neighbours 1 S at 1.48 Å, 3 Na at 2.31–3.00 Å, 1 In at 2.40 Å
O ×4 at 0.9941 0.8247 0.4104; neighbours 1 S at 1.49 Å, 1 In at 2.19 Å, 2 Na at 2.59–2.86 Å
O ×4 at 0.0776 0.0945 0.4267; neighbours 1 Si at 1.65 Å, 1 In at 2.06 Å, 2 Na at 2.30–2.33 Å
O ×4 at 0.9254 0.4235 0.2452; neighbours 1 Si at 1.61 Å, 1 Ca at 2.25 Å, 2 Na at 2.26–2.32 Å
O ×4 at 0.8048 0.7279 0.2754; neighbours 1 S at 1.46 Å, 1 Na at 2.29 Å, 1 Ca at 2.38 Å
O ×4 at 0.7296 0.4261 0.2441; neighbours 1 S at 1.46 Å, 1 Ca at 2.33 Å, 2 Na at 2.44–2.56 Å
O ×4 at 0.7471 0.5854 0.0890; neighbours 1 S at 1.48 Å, 1 In at 2.22 Å, 2 Na at 2.43–2.72 Å
O ×4 at 0.7981 0.2957 0.0888; neighbours 1 S at 1.47 Å, 2 Na at 2.37–2.42 Å, 1 In at 2.57 Å
O ×4 at 0.9254 0.5241 0.0746; neighbours 1 Si at 1.67 Å, 1 In at 2.01 Å, 2 Na at 2.31–2.54 Å
O ×4 at 0.2556 0.3560 0.9074; neighbours 1 S at 1.46 Å, 1 Ca at 2.41 Å, 2 Na at 2.45–2.94 Å
O ×4 at 0.1839 0.6778 0.9094; neighbours 1 Si at 1.64 Å, 3 Na at 2.30–2.48 Å, 1 Ca at 2.33 Å
O ×4 at 0.0643 0.4121 0.9099; neighbours 1 S at 1.46 Å, 1 Ca at 2.33 Å, 2 Na at 2.41–2.53 Å
O ×4 at 0.0957 0.5941 0.7522; neighbours 1 Si at 1.68 Å, 1 In at 2.07 Å, 3 Na at 2.34–2.57 Å
O ×4 at 0.1578 0.3109 0.7481; neighbours 1 S at 1.48 Å, 1 In at 2.34 Å, 2 Na at 2.47–2.51 Å
O ×4 at 0.2791 0.5245 0.7443; neighbours 1 S at 1.48 Å, 1 In at 2.23 Å, 1 Na at 2.61 Å
Volume 264.9 Å³ per formula unit, formation energy -45.12 eV per formula unit

---

### Ce2Ir3Rh3B4
Space group P2/m (No. 10), 12 atoms in the conventional cell
Cell: a = 5.455 Å, b = 3.115 Å, c = 9.446 Å, β = 90.01 °
Ce ×2 at 0.7491 0.0000 0.7506; neighbours 2 Ce at 3.12 Å, 6 Rh at 3.13 Å, 6 Ir at 3.14 Å, 6 B at 3.14–3.16 Å
B ×2 at 0.7501 0.0000 0.4168; neighbours 4 Ir at 2.21 Å, 2 Rh at 2.21 Å, 3 Ce at 3.15 Å
B ×2 at 0.2502 0.0000 0.9160; neighbours 2 Ir at 2.21 Å, 4 Rh at 2.22 Å, 3 Ce at 3.14 Å
Ir ×2 at 0.7501 0.5000 0.2495; neighbours 4 B at 2.21 Å, 3 Rh at 2.72 Å, 3 Ir at 2.73–3.12 Å, 4 Ce at 3.14 Å
Ir ×1 at 0.0000 0.5000 0.5000; neighbours 4 B at 2.21 Å, 2 Rh at 2.73 Å, 4 Ir at 2.73–3.12 Å, 4 Ce at 3.15 Å
Rh ×1 at 0.5000 0.5000 0.0000; neighbours 4 B at 2.22 Å, 2 Ir at 2.72 Å, 4 Rh at 2.73–3.12 Å, 4 Ce at 3.13 Å
Rh ×1 at 0.5000 0.5000 0.5000; neighbours 4 B at 2.21 Å, 4 Ir at 2.73 Å, 2 Rh at 3.12 Å, 4 Ce at 3.14 Å
Rh ×1 at 0.0000 0.5000 0.0000; neighbours 4 B at 2.22 Å, 2 Ir at 2.72 Å, 4 Rh at 2.73–3.12 Å, 4 Ce at 3.14 Å
Volume 160.5 Å³ per formula unit, formation energy -8.35 eV per formula unit